# Crystal structures of Fe2P (calculated, ±0.5 kcal/mol)

1) P-62m, 33.4 Å³ per formula unit, energy above the lowest 0.0 kcal/mol; a = 5.822 Å, c = 3.419 Å
   Fe: 4 to 5 P at 2.20–2.46 Å, 10 to 12 Fe at 2.59–3.42 Å
   P: 9 Fe at 2.20–2.46 Å

2) Imm2, 33.3 Å³ per formula unit, energy above the lowest 0.3 kcal/mol; a = 6.594 Å, b = 10.116 Å, c = 5.989 Å
   Fe: 4 to 5 P at 2.15–2.83 Å, 9 to 12 Fe at 2.53–3.48 Å
   P: 9 Fe at 2.15–2.83 Å


# Relaxed crystal structures (±0.03 eV/atom)

### Li3FeP2O8
Space group Pca2_1 (No. 29), 112 atoms in the conventional cell
Cell: a = 12.817 Å, b = 4.848 Å, c = 17.497 Å
Li ×4 at 0.8786 0.4551 0.2144
Li ×4 at 0.9897 0.5181 0.0500
Li ×4 at 0.1757 0.5014 0.4261
Li ×4 at 0.5744 0.9495 0.8084
Li ×4 at 0.2400 0.9900 0.6788
Li ×4 at 0.1293 0.0206 0.5166
Fe ×4 at 0.6013 0.5746 0.2456
Fe ×4 at 0.6484 0.9386 0.9853
P ×4 at 0.2358 0.5392 0.0841
P ×4 at 0.4382 0.5353 0.3931
P ×4 at 0.1921 0.9530 0.3377
P ×4 at 0.0130 0.9473 0.1455
O ×4 at 0.9589 0.5128 0.3065
O ×4 at 0.2390 0.5242 0.1725
O ×4 at 0.6385 0.6055 0.0540
O ×4 at 0.0264 0.5677 0.4426
O ×4 at 0.8379 0.6257 0.4115
O ×4 at 0.1710 0.6460 0.3194
O ×4 at 0.8323 0.5910 0.0482
O ×4 at 0.0147 0.6375 0.1690
O ×4 at 0.2330 0.8515 0.0633
O ×4 at 0.0854 0.9184 0.6762
O ×4 at 0.0817 0.8453 0.9071
O ×4 at 0.5934 0.8758 0.3231
O ×4 at 0.7203 0.9465 0.7875
O ×4 at 0.4859 0.9520 0.5567
O ×4 at 0.2124 0.9612 0.4251
O ×4 at 0.6085 0.9082 0.1785
Volume 135.9 Å³ per formula unit, formation energy -2.438 eV/atom

### Li2FeP2O8
Space group P1 (No. 1), 13 atoms in the conventional cell
Cell: a = 4.826 Å, b = 4.882 Å, c = 6.128 Å, α = 91.29 °, β = 92.83 °, γ = 114.58 °
Li ×1 at 0.5025 0.4993 0.4906
Li ×1 at 0.1726 0.8280 0.7606
Fe ×1 at 0.5039 0.4998 0.0129
P ×1 at 0.8354 0.1296 0.7475
P ×1 at 0.1630 0.8720 0.2475
O ×1 at 0.1853 0.2847 0.7527
O ×1 at 0.7063 0.2524 0.9236
O ×1 at 0.7230 0.1899 0.5161
O ×1 at 0.2704 0.2123 0.2277
O ×1 at 0.8142 0.7159 0.2479
O ×1 at 0.2902 0.8071 0.4694
O ×1 at 0.7408 0.7889 0.7694
O ×1 at 0.2697 0.7426 0.0553
Volume 131.0 Å³ per formula unit, formation energy -2.229 eV/atom


# Crystal structures of FePO4 (±7 meV/atom)

a) Pca2_1, 92.5 Å³ per formula unit, energy above the lowest 45 meV/atom; a = 10.128 Å, b = 5.130 Å, c = 14.240 Å
   Fe: 4 O at 1.85 Å
   P: 4 O at 1.53 Å
   O: 1 P at 1.53 Å, 1 Fe at 1.85 Å
b) Cmcm, 63.4 Å³ per formula unit, energy above the lowest 0 meV/atom; a = 5.207 Å, b = 7.751 Å, c = 6.284 Å
   Fe: 6 O at 1.91–2.08 Å
   P: 4 O at 1.51–1.56 Å
   O: 1 P at 1.51–1.56 Å, 1 to 2 Fe at 1.91–2.08 Å
c) P1, 84.8 Å³ per formula unit, energy above the lowest 38 meV/atom; a = 5.036 Å, b = 5.135 Å, c = 22.526 Å, α = 88.1 °, β = 89.7 °, γ = 60.9 °
   Fe: 4 O at 1.84–1.87 Å
   P: 4 O at 1.52 Å
   O: 1 P at 1.52 Å, 1 Fe at 1.84–1.87 Å
d) P1, 66.2 Å³ per formula unit, energy above the lowest 27 meV/atom; a = 6.291 Å, b = 7.767 Å, c = 9.240 Å, α = 105.2 °, β = 107.7 °, γ = 100.7 °
   Fe: 5 to 6 O at 1.82–2.58 Å
   P: 4 O at 1.49–1.59 Å
   O: 1 P at 1.49–1.59 Å, 1 to 2 Fe at 1.82–2.58 Å


# Relaxed crystal structures (±0.03 eV per atom)

MgFe3P3O12
Space group P1 (No. 1), 19 atoms in the conventional cell
Cell: a = 5.235 Å, b = 5.396 Å, c = 10.489 Å, α = 84.49 °, β = 85.06 °, γ = 61.40 °
Mg ×1 at 0.9343 0.0185 0.5630; neighbours 5 O at 1.94–2.10 Å
Fe ×1 at 0.5050 0.5387 0.1735; neighbours 4 O at 1.93–2.05 Å
Fe ×1 at 0.5029 0.9561 0.8427; neighbours 4 O at 1.82–1.96 Å
Fe ×1 at 0.0224 0.5111 0.4476; neighbours 5 O at 2.00–2.14 Å
P ×1 at 0.4803 0.4924 0.6555; neighbours 4 O at 1.51–1.57 Å
P ×1 at 0.4748 0.0328 0.3679; neighbours 4 O at 1.49–1.56 Å
P ×1 at 0.0505 0.4673 0.0063; neighbours 4 O at 1.51–1.56 Å
O ×1 at 0.1591 0.2401 0.9053; neighbours 1 P at 1.56 Å, 1 Fe at 1.84 Å
O ×1 at 0.1736 0.6036 0.6079; neighbours 1 P at 1.53 Å, 1 Mg at 2.00 Å, 1 Fe at 2.11 Å
O ×1 at 0.3574 0.3472 0.3169; neighbours 1 P at 1.56 Å, 2 Fe at 2.02–2.05 Å
O ×1 at 0.4926 0.8384 0.2718; neighbours 1 P at 1.49 Å, 1 Fe at 1.97 Å
O ×1 at 0.7788 0.9312 0.4203; neighbours 1 P at 1.55 Å, 1 Mg at 1.96 Å, 1 Fe at 2.00 Å
O ×1 at 0.8110 0.7462 0.9434; neighbours 1 P at 1.55 Å, 1 Fe at 1.82 Å
O ×1 at 0.2598 0.0619 0.4825; neighbours 1 P at 1.54 Å, 1 Mg at 1.94 Å, 1 Fe at 2.14 Å
O ×1 at 0.4641 0.6929 0.7507; neighbours 1 P at 1.51 Å, 1 Fe at 1.89 Å
O ×1 at 0.9203 0.3742 0.1230; neighbours 1 P at 1.51 Å, 1 Fe at 1.96 Å
O ×1 at 0.3010 0.5168 0.0341; neighbours 1 P at 1.51 Å, 1 Fe at 1.93 Å
O ×1 at 0.6091 0.1775 0.7105; neighbours 1 P at 1.57 Å, 1 Fe at 1.96 Å, 1 Mg at 2.10 Å
O ×1 at 0.7031 0.4528 0.5439; neighbours 1 P at 1.53 Å, 1 Fe at 2.02 Å, 1 Mg at 2.06 Å
Volume 258.7 Å³ per formula unit, formation energy -43.47 eV per formula unit

---

MgFeP4O12
Space group C2/c (No. 15), 72 atoms in the conventional cell
Cell: a = 11.752 Å, b = 8.262 Å, c = 9.968 Å, β = 119.00 °
Mg ×4 at 0.0000 0.9496 0.7500; neighbours 6 O at 1.99–2.12 Å
Fe ×4 at 0.7500 0.7500 0.5000; neighbours 6 O at 2.02–2.14 Å
P ×8 at 0.8036 0.5083 0.8037; neighbours 4 O at 1.47–1.59 Å
P ×8 at 0.9890 0.7388 0.0214; neighbours 4 O at 1.46–1.60 Å
O ×8 at 0.4232 0.8900 0.8505; neighbours 2 P at 1.58 Å
O ×8 at 0.8555 0.6429 0.9338; neighbours 2 P at 1.59 Å
O ×8 at 0.2709 0.0773 0.6534; neighbours 1 P at 1.47 Å, 1 Fe at 2.02 Å
O ×8 at 0.6983 0.4216 0.8185; neighbours 1 P at 1.50 Å, 1 Mg at 2.10 Å, 1 Fe at 2.14 Å
O ×8 at 0.0440 0.7630 0.9147; neighbours 1 P at 1.50 Å, 1 Mg at 2.12 Å, 1 Fe at 2.14 Å
O ×8 at 0.9675 0.8791 0.0955; neighbours 1 P at 1.46 Å, 1 Mg at 1.99 Å
Volume 211.6 Å³ per formula unit, formation energy -45.45 eV per formula unit

---

MgFePO4
Space group I-4 (No. 82), 14 atoms in the conventional cell
Cell: a = 5.174 Å, c = 6.568 Å
Mg ×2 at 0.0000 0.5000 0.7500; neighbours 4 O at 1.98 Å
Fe ×2 at 0.0000 0.5000 0.2500; neighbours 4 O at 2.15 Å
P ×2 at 0.5000 0.5000 0.5000; neighbours 4 O at 1.54 Å
O ×8 at 0.6595 0.6858 0.3673; neighbours 1 P at 1.54 Å, 1 Mg at 1.98 Å, 1 Fe at 2.15 Å
Volume 87.9 Å³ per formula unit, formation energy -15.32 eV per formula unit


# Crystal structures of Li4FeP2O8 (±2 kcal/mol)

a) P2_1/c, 162.6 Å³ per formula unit, energy above the lowest 0.0 kcal/mol; a = 8.132 Å, b = 10.251 Å, c = 8.067 Å, β = 104.7 °
   Li: 4 O at 1.89–2.04 Å
   Fe: 4 O at 1.98–2.00 Å
   P: 4 O at 1.53–1.55 Å
   O: 1 P at 1.53–1.55 Å, 1 to 3 Li at 1.89–2.04 Å, 0 to 1 Fe at 1.98–2.00 Å

b) P-1, 149.5 Å³ per formula unit, energy above the lowest 12.2 kcal/mol; a = 4.848 Å, b = 5.127 Å, c = 6.125 Å, α = 94.5 °, β = 94.4 °, γ = 98.6 °
   Li: 4 O at 1.89–2.21 Å
   Fe: 6 O at 2.10–2.25 Å
   P: 4 O at 1.53–1.54 Å
   O: 1 P at 1.53–1.54 Å, 1 to 3 Li at 1.89–2.21 Å, 0 to 1 Fe at 2.10–2.25 Å


# Relaxed crystal structures (±3 kJ/mol per atom)

### Li2FeP2O7
Space group R-3c (No. 167), 72 atoms in the conventional cell
Cell: a = 5.019 Å, c = 39.167 Å
Li ×12; neighbours 3 O at 1.87 Å
Fe ×6; neighbours 6 O at 2.14 Å
P ×12; neighbours 4 O at 1.52–1.58 Å
O ×36; neighbours 1 P at 1.52 Å, 1 Li at 1.87 Å, 1 Fe at 2.14 Å
O ×6; neighbours 2 P at 1.58 Å
Volume 142.4 Å³ per formula unit, formation energy -2812 kJ/mol
Same arrangement of atoms: Li2VP2O7, Li2MnP2O7, Li2NiP2O7

---

### LiFePO4
Space group P-1 (No. 2), 28 atoms in the conventional cell
Cell: a = 5.799 Å, b = 7.184 Å, c = 9.218 Å, α = 106.75 °, β = 99.64 °, γ = 98.43 °
Li ×2; neighbours 4 O at 1.90–2.09 Å
Li ×2; neighbours 4 O at 1.86–2.12 Å
Fe ×2; neighbours 4 O at 1.94–2.07 Å
Fe ×2; neighbours 4 O at 1.93–2.05 Å
P ×2; neighbours 4 O at 1.52–1.56 Å
P ×2; neighbours 4 O at 1.50–1.55 Å
O ×2; neighbours 1 P at 1.55 Å, 1 Fe at 1.97 Å, 1 Li at 1.98 Å
O ×2; neighbours 1 P at 1.56 Å, 2 Fe at 2.02–2.07 Å
O ×2; neighbours 1 P at 1.52 Å, 1 Fe at 1.94 Å, 1 Li at 2.12 Å
O ×2; neighbours 1 P at 1.54 Å, 1 Li at 1.90 Å, 1 Fe at 2.01 Å
O ×2; neighbours 1 P at 1.50 Å, 2 Li at 1.86–1.95 Å
O ×2; neighbours 1 P at 1.53 Å, 1 Li at 1.95 Å, 1 Fe at 2.05 Å
O ×2; neighbours 1 P at 1.54 Å, 1 Fe at 1.93 Å, 1 Li at 1.98 Å
O ×2; neighbours 1 P at 1.52 Å, 1 Fe at 1.95 Å, 1 Li at 2.09 Å
Volume 88.7 Å³ per formula unit, formation energy -1562 kJ/mol

---

### LiFe2P2O8
Space group P2_1 (No. 4), 26 atoms in the conventional cell
Cell: a = 5.018 Å, b = 8.844 Å, c = 7.082 Å, β = 90.53 °
Li ×2; neighbours 5 O at 1.99–2.28 Å
Fe ×2; neighbours 5 O at 1.85–2.07 Å
Fe ×2; neighbours 5 O at 1.98–2.21 Å
P ×2; neighbours 4 O at 1.52–1.56 Å
P ×2; neighbours 4 O at 1.50–1.55 Å
O ×2; neighbours 1 P at 1.55 Å, 1 Fe at 1.85 Å
O ×2; neighbours 1 P at 1.54 Å, 1 Fe at 1.99 Å, 1 Li at 2.02 Å
O ×2; neighbours 1 P at 1.56 Å, 2 Fe at 2.05–2.07 Å
O ×2; neighbours 1 P at 1.55 Å, 2 Fe at 2.06–2.21 Å
O ×2; neighbours 1 P at 1.52 Å, 1 Fe at 2.07 Å, 1 Li at 2.09 Å
O ×2; neighbours 1 P at 1.53 Å, 1 Fe at 1.98 Å, 1 Li at 1.99 Å
O ×2; neighbours 1 P at 1.55 Å, 1 Fe at 1.88 Å, 1 Li at 2.10 Å
O ×2; neighbours 1 P at 1.50 Å, 1 Fe at 2.04 Å, 1 Li at 2.28 Å
Volume 157.2 Å³ per formula unit, formation energy -2840 kJ/mol

---

### Li3FeP2O8
Space group P2_1/c (No. 14), 28 atoms in the conventional cell
Cell: a = 4.831 Å, b = 8.673 Å, c = 7.698 Å, β = 124.28 °
Li ×4; neighbours 5 O at 1.97–2.25 Å
Li ×2; neighbours 4 O at 1.93–2.00 Å
Fe ×2; neighbours 6 O at 1.99–2.08 Å
P ×4; neighbours 4 O at 1.50–1.55 Å
O ×4; neighbours 1 P at 1.55 Å, 1 Fe at 1.99 Å, 1 Li at 2.12 Å
O ×4; neighbours 1 P at 1.55 Å, 2 Li at 2.00–2.18 Å, 1 Fe at 2.08 Å
O ×4; neighbours 1 P at 1.50 Å, 3 Li at 1.93–2.25 Å
O ×4; neighbours 1 P at 1.55 Å, 1 Fe at 1.99 Å, 1 Li at 2.22 Å
Volume 133.3 Å³ per formula unit, formation energy -3345 kJ/mol

---

### Li4FeP6O18
Space group C2/c (No. 15), 116 atoms in the conventional cell
Cell: a = 12.479 Å, b = 8.056 Å, c = 12.813 Å, β = 94.78 °
Li ×8; neighbours 4 O at 1.94–2.13 Å
Li ×8; neighbours 4 O at 1.89–2.08 Å
Fe ×4; neighbours 6 O at 2.08–2.18 Å
P ×8; neighbours 4 O at 1.48–1.61 Å
P ×8; neighbours 4 O at 1.48–1.60 Å
P ×8; neighbours 4 O at 1.48–1.61 Å
O ×8; neighbours 2 P at 1.60 Å
O ×8; neighbours 1 P at 1.48 Å, 2 Li at 1.89–1.94 Å
O ×8; neighbours 1 P at 1.48 Å, 2 Li at 1.96–2.08 Å
O ×8; neighbours 1 P at 1.49 Å, 2 Li at 2.00–2.01 Å
O ×8; neighbours 1 P at 1.49 Å, 1 Li at 1.98 Å, 1 Fe at 2.18 Å
O ×8; neighbours 2 P at 1.59 Å
O ×8; neighbours 2 P at 1.61 Å
O ×8; neighbours 1 P at 1.48 Å, 1 Fe at 2.12 Å, 1 Li at 2.13 Å
O ×8; neighbours 1 P at 1.48 Å, 1 Fe at 2.08 Å
Volume 320.9 Å³ per formula unit, formation energy -6929 kJ/mol

---

### LiFe4P4O16
Space group Cm (No. 8), 50 atoms in the conventional cell
Cell: a = 14.776 Å, b = 5.262 Å, c = 7.885 Å, β = 121.86 °
Li ×2; neighbours 4 O at 1.92–2.05 Å
Fe ×2; neighbours 6 O at 1.91–2.07 Å
Fe ×2; neighbours 6 O at 1.92–2.16 Å
Fe ×2; neighbours 6 O at 1.91–2.13 Å
Fe ×2; neighbours 6 O at 1.94–2.17 Å
P ×2; neighbours 4 O at 1.51–1.55 Å
P ×2; neighbours 4 O at 1.49–1.58 Å
P ×2; neighbours 4 O at 1.51–1.56 Å
P ×2; neighbours 4 O at 1.51–1.55 Å
O ×2; neighbours 1 P at 1.51 Å, 1 Fe at 1.92 Å
O ×2; neighbours 1 P at 1.51 Å, 1 Fe at 1.91 Å
O ×2; neighbours 1 P at 1.51 Å, 1 Fe at 1.92 Å
O ×2; neighbours 1 P at 1.53 Å, 1 Li at 1.93 Å, 1 Fe at 1.98 Å
O ×2; neighbours 1 P at 1.52 Å, 1 Fe at 1.92 Å
O ×2; neighbours 1 P at 1.49 Å, 1 Fe at 1.94 Å
O ×2; neighbours 1 P at 1.52 Å, 1 Li at 1.92 Å, 1 Fe at 2.01 Å
O ×2; neighbours 1 P at 1.51 Å, 1 Fe at 1.91 Å
O ×4; neighbours 1 P at 1.55 Å, 2 Fe at 2.07–2.17 Å
O ×4; neighbours 1 P at 1.58 Å, 1 Li at 2.05 Å, 2 Fe at 2.13–2.16 Å
O ×4; neighbours 1 P at 1.56 Å, 2 Fe at 2.07 Å
O ×4; neighbours 1 P at 1.55 Å, 2 Fe at 2.02–2.10 Å
Volume 260.3 Å³ per formula unit, formation energy -5454 kJ/mol

---

### LiFeP3O9
Space group P-1 (No. 2), 56 atoms in the conventional cell
Cell: a = 9.259 Å, b = 9.339 Å, c = 9.630 Å, α = 109.36 °, β = 104.87 °, γ = 109.22 °
Li ×2; neighbours 5 O at 1.87–2.33 Å
Li ×2; neighbours 4 O at 1.87–1.98 Å
Fe ×2; neighbours 5 O at 1.94–2.16 Å
Fe ×2; neighbours 6 O at 2.01–2.46 Å
P ×2; neighbours 4 O at 1.47–1.61 Å
P ×2; neighbours 4 O at 1.45–1.60 Å
P ×2; neighbours 4 O at 1.46–1.59 Å
P ×2; neighbours 4 O at 1.45–1.59 Å
P ×2; neighbours 4 O at 1.45–1.58 Å
P ×2; neighbours 4 O at 1.48–1.61 Å
O ×2; neighbours 1 P at 1.45 Å, 1 Li at 1.87 Å
O ×2; neighbours 2 P at 1.57–1.61 Å
O ×2; neighbours 2 P at 1.57–1.59 Å
O ×2; neighbours 2 P at 1.58 Å
O ×2; neighbours 2 P at 1.58–1.60 Å
O ×2; neighbours 1 P at 1.45 Å, 1 Li at 1.90 Å
O ×2; neighbours 1 P at 1.47 Å, 2 Li at 1.98–2.05 Å
O ×2; neighbours 1 P at 1.46 Å, 2 Li at 1.87–1.98 Å
O ×2; neighbours 2 P at 1.59 Å
O ×2; neighbours 2 P at 1.58–1.61 Å
O ×2; neighbours 1 P at 1.53 Å, 2 Fe at 2.04–2.28 Å
O ×2; neighbours 1 P at 1.48 Å, 1 Fe at 2.04 Å
O ×2; neighbours 1 P at 1.45 Å, 1 Li at 1.96 Å
O ×2; neighbours 1 P at 1.55 Å, 3 Fe at 2.08–2.46 Å
O ×2; neighbours 1 P at 1.48 Å, 1 Fe at 2.17 Å, 1 Li at 2.33 Å
O ×2; neighbours 1 P at 1.53 Å, 2 Fe at 2.12–2.14 Å
O ×2; neighbours 1 P at 1.49 Å, 1 Fe at 2.01 Å
O ×2; neighbours 1 P at 1.50 Å, 1 Fe at 1.94 Å, 1 Li at 2.12 Å
Volume 169.1 Å³ per formula unit, formation energy -3191 kJ/mol

---

### LiFePO4
Space group Cmcm (No. 63), 28 atoms in the conventional cell
Cell: a = 5.524 Å, b = 8.228 Å, c = 6.100 Å
Li ×4; neighbours 4 O at 1.94–2.05 Å
Fe ×4; neighbours 6 O at 2.04–2.18 Å
P ×4; neighbours 4 O at 1.52–1.56 Å
O ×8; neighbours 1 P at 1.52 Å, 1 Li at 1.94 Å, 1 Fe at 2.04 Å
O ×8; neighbours 1 P at 1.56 Å, 1 Li at 2.05 Å, 2 Fe at 2.18 Å
Volume 69.3 Å³ per formula unit, formation energy -1602 kJ/mol